# Relaxed crystal structure (computed, machine-learned potential, ±0.05 eV/atom)

Lu7Sb3
Space group I4/mcm (No. 140), 80 atoms in the conventional cell
Cell: a = 15.557 Å, c = 8.759 Å
Lu ×16; neighbours 4 Sb at 2.93–3.39 Å, 11 Lu at 3.30–4.37 Å
Lu ×4; neighbours 4 Sb at 3.06 Å, 10 Lu at 3.45–4.38 Å
Lu ×16; neighbours 3 Sb at 3.09–3.24 Å, 12 Lu at 3.24–4.41 Å
Lu ×16; neighbours 5 Sb at 2.95–3.17 Å, 12 Lu at 3.45–4.38 Å
Lu ×4; neighbours 14 Lu at 3.38–4.38 Å
Sb ×16; neighbours 9 Lu at 3.06–3.39 Å
Sb ×8; neighbours 8 Lu at 2.93–3.24 Å
Volume 265.0 Å³ per formula unit, formation energy -0.779 eV/atom
Same arrangement of atoms: Sc7As3